Relaxed crystal structures (computed, from a machine-learned potential, ±0.05 eV per atom)

### Li3MnVP3O12
Space group P1 (No. 1), 80 atoms in the conventional cell
Cell: a = 8.308 Å, b = 8.701 Å, c = 12.290 Å, α = 84.19 °, β = 88.67 °, γ = 88.27 °
Li: neighbours 3 to 5 O at 1.83–2.44 Å
Mn: neighbours 6 O at 1.85–2.30 Å
V: neighbours 6 O at 1.92–2.08 Å
P: neighbours 4 O at 1.50–1.58 Å
O: neighbours 1 P at 1.50–1.58 Å, 0 to 1 Mn at 1.85–2.30 Å, 0 to 2 Li at 1.83–2.44 Å, 0 to 1 V at 1.92–2.08 Å
Volume 220.8 Å³ per formula unit, formation energy -50.96 eV per formula unit

### LiFeSiO4
Space group Pc (No. 7), 28 atoms in the conventional cell
Cell: a = 8.317 Å, b = 5.004 Å, c = 10.300 Å, β = 127.83 °
Li ×2 at 0.0017 0.9263 0.1586; neighbours 4 O at 1.96–2.02 Å
Li ×2 at 0.5042 0.5568 0.1010; neighbours 4 O at 1.97–2.03 Å
Fe ×2 at 0.9987 0.5706 0.8383; neighbours 4 O at 1.87 Å
Fe ×2 at 0.4961 0.9294 0.9050; neighbours 4 O at 1.87 Å
Si ×2 at 0.2489 0.9282 0.5321; neighbours 4 O at 1.62 Å
Si ×2 at 0.7508 0.5744 0.4669; neighbours 4 O at 1.62 Å
O ×2 at 0.5479 0.5607 0.9285; neighbours 1 Si at 1.63 Å, 1 Fe at 1.88 Å, 1 Li at 2.02 Å
O ×2 at 0.4512 0.9563 0.0613; neighbours 1 Si at 1.62 Å, 1 Fe at 1.87 Å, 1 Li at 2.03 Å
O ×2 at 0.7391 0.8957 0.4841; neighbours 1 Si at 1.63 Å, 1 Fe at 1.87 Å, 1 Li at 1.99 Å
O ×2 at 0.2376 0.6062 0.5048; neighbours 1 Si at 1.63 Å, 1 Fe at 1.87 Å, 1 Li at 1.97 Å
O ×2 at 0.0505 0.0619 0.3651; neighbours 1 Si at 1.63 Å, 1 Fe at 1.87 Å, 1 Li at 2.02 Å
O ×2 at 0.9479 0.4588 0.6422; neighbours 1 Si at 1.63 Å, 1 Fe at 1.88 Å, 1 Li at 1.96 Å
O ×2 at 0.2600 0.0001 0.1914; neighbours 1 Si at 1.63 Å, 1 Fe at 1.88 Å, 1 Li at 1.99 Å
O ×2 at 0.7654 0.4965 0.8208; neighbours 1 Si at 1.62 Å, 1 Fe at 1.87 Å, 1 Li at 1.97 Å
Volume 84.6 Å³ per formula unit, formation energy -17.25 eV per formula unit

### Mo3H9Br3Cl4O4
Space group P2_1/c (No. 14), 92 atoms in the conventional cell
Cell: a = 9.247 Å, b = 9.268 Å, c = 17.193 Å, β = 101.42 °
Mo ×4 at 0.0903 0.8232 0.4971; neighbours 4 Cl at 2.45–2.47 Å, 1 Br at 2.58 Å, 4 Mo at 2.60 Å
Mo ×4 at 0.1781 0.0905 0.5028; neighbours 4 Cl at 2.46 Å, 1 Br at 2.58 Å, 4 Mo at 2.60 Å
Mo ×4 at 0.9627 0.0075 0.3910; neighbours 4 Cl at 2.45–2.46 Å, 4 Mo at 2.60 Å, 1 Br at 2.61 Å
H ×4 at 0.6496 0.7553 0.6385; neighbours 1 O at 0.97 Å
H ×4 at 0.2347 0.3162 0.2950; neighbours 1 O at 0.97 Å
H ×4 at 0.5967 0.1354 0.7565; neighbours 1 O at 1.01 Å
H ×4 at 0.5348 0.2754 0.6978; neighbours 1 O at 1.02 Å
H ×4 at 0.5675 0.7092 0.7407; neighbours 1 O at 1.02 Å
H ×4 at 0.2482 0.9417 0.1367; neighbours 1 O at 0.97 Å
H ×4 at 0.1767 0.9684 0.2104; neighbours 1 O at 0.97 Å
H ×4 at 0.3259 0.5719 0.3370; neighbours 1 O at 0.97 Å
H ×4 at 0.4654 0.6028 0.4004; neighbours 1 O at 0.97 Å
Br ×4 at 0.2171 0.5755 0.4958; neighbours 1 Mo at 2.58 Å
Br ×4 at 0.4262 0.2149 0.4990; neighbours 1 Mo at 2.58 Å
Br ×4 at 0.9229 0.0275 0.2367; neighbours 1 Mo at 2.61 Å
Cl ×4 at 0.2174 0.9246 0.3964; neighbours 3 Mo at 2.46 Å
Cl ×4 at 0.8800 0.7547 0.3911; neighbours 3 Mo at 2.46 Å
Cl ×4 at 0.2891 0.9131 0.6040; neighbours 3 Mo at 2.46 Å
Cl ×4 at 0.9538 0.7414 0.5971; neighbours 3 Mo at 2.45 Å
O ×4 at 0.6846 0.7527 0.6958; neighbours 2 H at 0.97 Å
O ×4 at 0.4933 0.6843 0.7754; neighbours 3 H at 1.01 Å
O ×4 at 0.2653 0.5641 0.6941; neighbours 2 H at 0.97 Å
O ×4 at 0.4313 0.9125 0.8439; neighbours 2 H at 0.97 Å
Volume 361.1 Å³ per formula unit, formation energy -23.28 eV per formula unit

* * *

Average Ca voltages between lowest structures, 0 K (±0.13 V)

composition without Ca,step,Ca per unit of it,voltage against Ca metal (V)
CoSi2O7,Ca3Co2Si4O14 to Ca2CoSi2O7,1.5 to 2,3.42
CrO2,CrO2 to CaCr2O4,0 to 0.5,3.37
CrO3,CrO3 to CaCrO3,0 to 1,3.52
CrO4,CaCrO4 to Ca5Cr3O12,1 to 1.67,2.61
CrO4,Ca5Cr3O12 to Ca2CrO4,1.67 to 2,2.47
CrPO4,CrPO4 to CaCr2P2O8,0 to 0.5,2.29
CrPO5,CrPO5 to CaCr2P2O10,0 to 0.5,4.26

* * *

Average K voltages between lowest structures, 0 K

composition without K	step	K per unit of it	voltage against K metal (V)	± (V)
Mn4P3O12	Mn4P3O12 to KMn4P3O12	0 to 1	3.93	0.18
Mn6P7O24	Mn6P7O24 to KMn6P7O24	0 to 1	4.74	0.3
MoO2	MoO2 to KMo4O8	0 to 0.25	2.19	0.15
MoO3	MoO3 to KMo3O9	0 to 0.33	3.54	0.15
MoO3	KMo3O9 to KMoO3	0.33 to 1	2.78	0.13

* * *

Reactions of BaO with oxides of the 3d metals (±11 kJ/mol)

Sc: reaction Sc2O3 + BaO → BaSc2O4; energy per formula unit of product -35 kJ/mol. Cr: reaction Cr2O3 + BaO → BaCr2O4; energy per formula unit of product -73 kJ/mol. Fe: reaction Fe2O3 + BaO → BaFe2O4; energy per formula unit of product -82 kJ/mol.

* * *

Reactions of K2O with oxides of group 6 (±0.3 eV)

| element | reaction | energy per formula unit of product (eV) |
| --- | --- | --- |
| Cr | 4 CrO3 + K2O -> K2Cr4O13 | −5.58 |
| Mo | 4 MoO3 + K2O -> K2Mo4O13 | −5.09 |
| W | 4 WO3 + K2O -> K2W4O13 | −4.54 |

* * *

Reactions of Tm2O3 with oxides of group 14 (±0.18 eV)

{"element": "Si", "reaction": "2 SiO2 + Tm2O3 → Tm2Si2O7", "reaction energy per formula unit formed (eV)": "-1.11", "change in volume (%)": "-4.4"}
{"element": "Ge", "reaction": "2 GeO2 + Tm2O3 → Tm2Ge2O7", "reaction energy per formula unit formed (eV)": "-1.06", "change in volume (%)": "10.5"}
{"element": "Sn", "reaction": "2 SnO2 + Tm2O3 → Tm2Sn2O7", "reaction energy per formula unit formed (eV)": "-0.74", "change in volume (%)": "-4.3"}
{"element": "Pb", "reaction": "2 PbO2 + Tm2O3 → Pb2Tm2O7", "reaction energy per formula unit formed (eV)": "-0.44", "change in volume (%)": "-3.1"}

* * *

Reactions of CuO with oxides of the alkaline earth metals (±0.1 eV)

element,reaction,reaction energy per formula unit formed (eV),change in volume (%)
Mg,MgO + 2 CuO = MgCu2O3,0.12,-2.8
Ca,CaO + 2 CuO = CaCu2O3,0.11,3.0
Sr,SrO + 2 CuO = SrCu2O3,-0.15,3.3

* * *

Reactions of solids, 0 K

2 Nb2O5 + 5 SrO → Sr5Nb4O15   -687 ± 40 kJ/mol
2 CaO + Al2O3 → Ca2Al2O5   -30 ± 14 kJ/mol
2 Li2O + 3 ZrO2 → Li4Zr3O8   -18 ± 20 kJ/mol
3 ZrO2 + 5 CeO2 → Ce5Zr3O16   94 ± 40 kJ/mol
3 Na2O + 2 SnO2 → Na6Sn2O7   -227 ± 20 kJ/mol
2 GeO2 + CdO → CdGe2O5   -17 ± 13 kJ/mol
2 CuO + Sc2O3 → Cu2Sc2O5   9 ± 14 kJ/mol
Li2O + MoO2 → Li2MoO3   -99 ± 10 kJ/mol